## Crystal structures (computed, ±0.7 kcal/mol per atom)

### Cu2AlAsO12
Space group C2/c (No. 15), 64 atoms in the conventional cell
Cell: a = 12.119 Å, b = 9.955 Å, c = 6.571 Å, β = 106.16 °
Al ×4; neighbours 6 O at 1.83–1.98 Å
Cu ×8; neighbours 4 O at 1.81–1.85 Å
As ×4; neighbours 4 O at 1.67–1.72 Å
O ×8; neighbours 1 As at 1.67 Å, 1 Al at 1.83 Å
O ×8; neighbours 1 As at 1.72 Å, 1 Cu at 1.83 Å
O ×8; neighbours 1 Cu at 1.83 Å, 1 Al at 1.97 Å
O ×8; neighbours 2 Cu at 1.81–1.85 Å, 1 Al at 1.98 Å
O ×8; neighbours 1 O at 1.19 Å
O ×8; neighbours 1 O at 1.19 Å
Volume 190.4 Å³ per formula unit, formation energy -285 kcal/mol

### NaAlAsO4F
Space group C2/c (No. 15), 32 atoms in the conventional cell
Cell: a = 6.541 Å, b = 8.472 Å, c = 6.967 Å, β = 115.41 °
Na ×4; neighbours 1 F at 2.22 Å, 6 O at 2.37–2.55 Å
Al ×4; neighbours 2 F at 1.83 Å, 4 O at 1.88 Å
As ×4; neighbours 4 O at 1.67 Å
O ×8; neighbours 1 As at 1.68 Å, 1 Al at 1.89 Å, 2 Na at 2.37–2.55 Å
O ×8; neighbours 1 As at 1.67 Å, 1 Al at 1.88 Å, 1 Na at 2.39 Å
F ×4; neighbours 2 Al at 1.83 Å, 1 Na at 2.22 Å
Volume 87.2 Å³ per formula unit, formation energy -476 kcal/mol


## Crystal structures (±5 kJ/mol per atom)

La6Fe9Al4As
Space group I4/mcm (No. 140), 80 atoms in the conventional cell
Cell: a = 8.201 Å, c = 23.527 Å
La ×8 at 0.0000 0.0000 0.1074; neighbours 8 Fe at 3.11–3.25 Å, 4 Al at 3.29 Å, 1 As at 3.36 Å, 5 La at 3.64–5.05 Å
La ×16 at 0.1700 0.6700 0.1919; neighbours 1 Fe at 3.18 Å, 10 La at 3.30–4.31 Å, 3 Al at 3.32–3.35 Å, 2 As at 3.34 Å
Al ×16 at 0.6187 0.1187 0.0948; neighbours 6 Fe at 2.55–2.66 Å, 1 Al at 2.75 Å, 5 La at 3.29–3.35 Å
Fe ×16 at 0.5695 0.7105 0.5000; neighbours 8 Fe at 2.44–2.59 Å, 2 Al at 2.66 Å, 2 La at 3.11 Å
Fe ×4 at 0.5000 0.0000 0.5000; neighbours 8 Fe at 2.43 Å, 4 Al at 2.62 Å
Fe ×16 at 0.1756 0.6756 0.0568; neighbours 6 Fe at 2.43–2.67 Å, 3 Al at 2.55–2.62 Å, 3 La at 3.18–3.25 Å
As ×4 at 0.0000 0.0000 0.2500; neighbours 10 La at 3.34–3.36 Å
Volume 395.6 Å³ per formula unit, formation energy -603 kJ/mol
Same arrangement of atoms: La6Fe9Al4P

MgAl2H18As2O18
Space group P-1 (No. 2), 41 atoms in the conventional cell
Cell: a = 5.365 Å, b = 6.961 Å, c = 10.319 Å, α = 97.76 °, β = 101.90 °, γ = 110.17 °
Mg ×1 at 0.5000 0.0000 0.5000; neighbours 6 O at 2.05–2.09 Å
Al ×1 at 0.0000 0.5000 0.0000; neighbours 6 O at 1.85–1.99 Å
Al ×1 at 0.0000 0.0000 0.0000; neighbours 6 O at 1.88–1.91 Å
As ×2 at 0.4832 0.0727 0.8337; neighbours 4 O at 1.67 Å
H ×2 at 0.9184 0.3154 0.1759; neighbours 1 O at 1.00 Å
H ×2 at 0.0254 0.0016 0.6181; neighbours 1 O at 0.97 Å
H ×2 at 0.8421 0.5055 0.2219; neighbours 1 O at 0.99 Å
H ×2 at 0.5634 0.5899 0.7595; neighbours 1 O at 0.97 Å
H ×2 at 0.6941 0.3950 0.4502; neighbours 1 O at 0.97 Å
H ×2 at 0.8137 0.4040 0.6025; neighbours 1 O at 0.96 Å
H ×2 at 0.4121 0.3545 0.6816; neighbours 1 O at 0.98 Å
H ×2 at 0.8163 0.9416 0.7038; neighbours 1 O at 0.98 Å
H ×2 at 0.6824 0.6705 0.0115; neighbours 1 O at 0.97 Å
O ×2 at 0.8728 0.7154 0.0080; neighbours 1 H at 0.97 Å, 2 Al at 1.85–1.88 Å
O ×2 at 0.6871 0.9356 0.8500; neighbours 1 As at 1.68 Å, 1 Al at 1.91 Å
O ×2 at 0.6300 0.3126 0.9371; neighbours 1 As at 1.68 Å, 1 Al at 1.88 Å
O ×2 at 0.1906 0.9395 0.8724; neighbours 1 As at 1.68 Å, 1 Al at 1.91 Å
O ×2 at 0.3990 0.0945 0.6726; neighbours 1 As at 1.67 Å, 1 Mg at 2.06 Å
O ×2 at 0.9828 0.4706 0.1870; neighbours 2 H at 0.99 Å, 1 Al at 1.99 Å
O ×2 at 0.3970 0.4921 0.6931; neighbours 2 H at 0.97–0.98 Å
O ×2 at 0.8290 0.9533 0.6119; neighbours 2 H at 0.97 Å, 1 Mg at 2.05 Å
O ×2 at 0.7457 0.3136 0.5129; neighbours 2 H at 0.96 Å, 1 Mg at 2.09 Å
Volume 344.9 Å³ per formula unit, formation energy -6358 kJ/mol

AlH4AsO6
Space group Pbca (No. 61), 96 atoms in the conventional cell
Cell: a = 8.734 Å, b = 9.746 Å, c = 10.042 Å
Al ×8 at 0.1491 0.6811 0.1271; neighbours 6 O at 1.85–1.97 Å
As ×8 at 0.0351 0.3627 0.1506; neighbours 4 O at 1.67 Å
H ×8 at 0.1887 0.6779 0.3699; neighbours 1 O at 0.99 Å
H ×8 at 0.3365 0.6008 0.3106; neighbours 1 O at 0.98 Å
H ×8 at 0.3639 0.5956 0.9717; neighbours 1 O at 0.97 Å
H ×8 at 0.3018 0.4719 0.0634; neighbours 1 O at 0.99 Å
O ×8 at 0.0102 0.5329 0.1418; neighbours 1 As at 1.68 Å, 1 Al at 1.89 Å
O ×8 at 0.9987 0.3006 0.3023; neighbours 1 As at 1.67 Å, 1 Al at 1.88 Å
O ×8 at 0.2177 0.3312 0.1091; neighbours 1 As at 1.68 Å, 1 Al at 1.88 Å
O ×8 at 0.9148 0.2833 0.0452; neighbours 1 As at 1.68 Å, 1 Al at 1.85 Å
O ×8 at 0.2280 0.6220 0.2951; neighbours 2 H at 0.98 Å, 1 Al at 1.91 Å
O ×8 at 0.3202 0.5718 0.0572; neighbours 2 H at 0.97–0.99 Å, 1 Al at 1.97 Å
Volume 106.9 Å³ per formula unit, formation energy -2030 kJ/mol

K3Al2As3
Space group P2_1/m (No. 11), 16 atoms in the conventional cell
Cell: a = 7.470 Å, b = 5.976 Å, c = 10.433 Å, β = 110.47 °
K ×2 at 0.0604 0.7500 0.9254; neighbours 5 As at 3.28–3.47 Å, 6 K at 3.63–4.70 Å, 4 Al at 3.78–3.80 Å
K ×2 at 0.3669 0.2500 0.4221; neighbours 4 As at 3.35–3.47 Å, 7 K at 3.64–4.62 Å, 2 Al at 3.69 Å
K ×2 at 0.0212 0.2500 0.6478; neighbours 5 As at 3.27–3.37 Å, 2 Al at 3.58 Å, 9 K at 4.05–4.70 Å
Al ×4 at 0.4709 0.0003 0.8417; neighbours 4 As at 2.43–2.57 Å, 2 Al at 2.98 Å, 4 K at 3.58–3.80 Å
As ×2 at 0.6901 0.7500 0.0301; neighbours 4 Al at 2.56 Å, 4 K at 3.30–3.47 Å
As ×2 at 0.2410 0.7500 0.6803; neighbours 2 Al at 2.45 Å, 5 K at 3.28–3.45 Å
As ×2 at 0.3453 0.7500 0.2490; neighbours 2 Al at 2.43 Å, 5 K at 3.27–3.47 Å
Volume 218.2 Å³ per formula unit, formation energy -532 kJ/mol

K3AlAs2
Space group P-1 (No. 2), 48 atoms in the conventional cell
Cell: a = 8.986 Å, b = 12.055 Å, c = 15.368 Å, α = 96.93 °, β = 106.87 °, γ = 107.65 °
K ×2 at 0.9646 0.9189 0.3083; neighbours 6 K at 3.16–4.12 Å, 6 As at 3.25–3.58 Å, 3 Al at 3.33–3.62 Å
K ×2 at 0.4842 0.3997 0.3062; neighbours 6 As at 3.34–3.72 Å, 3 Al at 3.40–3.80 Å, 7 K at 3.60–4.97 Å
K ×2 at 0.5124 0.7634 0.3185; neighbours 4 As at 3.23–3.43 Å, 9 K at 3.51–4.55 Å, 2 Al at 3.68–3.80 Å
K ×2 at 0.1640 0.7531 0.3814; neighbours 4 As at 3.13–3.35 Å, 8 K at 3.16–4.59 Å, 1 Al at 3.73 Å
K ×2 at 0.0826 0.4293 0.2450; neighbours 4 As at 3.27–3.43 Å, 9 K at 3.49–4.56 Å, 1 Al at 3.96 Å
K ×2 at 0.4315 0.1069 0.4115; neighbours 5 As at 3.29–4.00 Å, 2 Al at 3.80–3.91 Å, 10 K at 3.80–4.55 Å
K ×2 at 0.7201 0.0842 0.2557; neighbours 4 As at 3.21–3.37 Å, 9 K at 3.39–4.97 Å, 1 Al at 3.92 Å
K ×2 at 0.6713 0.5767 0.1558; neighbours 5 As at 3.36–3.90 Å, 3 Al at 3.45–3.91 Å, 8 K at 3.74–4.66 Å
K ×2 at 0.1206 0.0999 0.1479; neighbours 4 As at 3.27–3.59 Å, 3 Al at 3.56–3.85 Å, 8 K at 3.78–4.43 Å
K ×2 at 0.9004 0.3788 0.4156; neighbours 7 K at 3.28–4.59 Å, 6 As at 3.49–4.00 Å, 2 Al at 3.67–3.82 Å
K ×2 at 0.6549 0.0859 0.9777; neighbours 6 K at 3.23–4.18 Å, 4 As at 3.27–3.50 Å, 2 Al at 3.82–3.95 Å
K ×2 at 0.1923 0.6238 0.0214; neighbours 4 As at 3.28–3.60 Å, 7 K at 3.35–4.56 Å, 2 Al at 3.66–3.93 Å
Al ×2 at 0.3323 0.3889 0.4901; neighbours 4 As at 2.50–2.53 Å, 6 K at 3.40–3.96 Å
Al ×2 at 0.0835 0.1438 0.4914; neighbours 4 As at 2.51–2.58 Å, 7 K at 3.33–3.92 Å
Al ×2 at 0.9306 0.7826 0.0768; neighbours 3 As at 2.34–2.45 Å, 1 Al at 2.99 Å, 6 K at 3.45–3.95 Å
Al ×2 at 0.4146 0.2690 0.0535; neighbours 3 As at 2.32–2.45 Å, 1 Al at 2.99 Å, 6 K at 3.59–3.93 Å
As ×2 at 0.1359 0.2204 0.3540; neighbours 2 Al at 2.50 Å, 7 K at 3.27–3.55 Å
As ×2 at 0.2137 0.9870 0.5389; neighbours 2 Al at 2.53–2.58 Å, 7 K at 3.27–3.61 Å
As ×2 at 0.8059 0.6588 0.3913; neighbours 2 Al at 2.51 Å, 7 K at 3.13–3.76 Å
As ×2 at 0.3658 0.5935 0.4599; neighbours 2 Al at 2.51–2.53 Å, 8 K at 3.14–4.00 Å
As ×2 at 0.1985 0.8361 0.1857; neighbours 1 Al at 2.34 Å, 7 K at 3.27–4.00 Å
As ×2 at 0.6757 0.2990 0.1583; neighbours 1 Al at 2.32 Å, 7 K at 3.21–3.73 Å
As ×2 at 0.2225 0.3714 0.0680; neighbours 2 Al at 2.44 Å, 7 K at 3.28–3.90 Å
As ×2 at 0.7306 0.8767 0.0926; neighbours 2 Al at 2.41–2.45 Å, 6 K at 3.25–3.78 Å
Volume 184.7 Å³ per formula unit, formation energy -361 kJ/mol

K2NaAlAs2
Space group Ibam (No. 72), 24 atoms in the conventional cell
Cell: a = 6.683 Å, b = 14.808 Å, c = 6.435 Å
K ×8 at 0.2639 0.1755 0.0000; neighbours 5 As at 3.33–3.76 Å, 2 Na at 3.44 Å, 2 Al at 3.53 Å, 8 K at 3.91–4.77 Å
Na ×4 at 0.0000 0.5000 0.2500; neighbours 4 As at 2.92 Å, 2 Na at 3.22 Å, 2 Al at 3.34 Å, 4 K at 3.44 Å
Al ×4 at 0.0000 0.0000 0.7500; neighbours 4 As at 2.53 Å, 2 Na at 3.34 Å, 4 K at 3.53 Å
As ×8 at 0.2019 0.0950 0.5000; neighbours 2 Al at 2.53 Å, 2 Na at 2.92 Å, 5 K at 3.33–3.76 Å
Volume 159.2 Å³ per formula unit, formation energy -402 kJ/mol

KAlAs2O7
Space group P-1 (No. 2), 22 atoms in the conventional cell
Cell: a = 6.173 Å, b = 6.274 Å, c = 8.083 Å, α = 96.40 °, β = 104.79 °, γ = 102.90 °
K ×1 at 0.0000 0.0000 0.5000; neighbours 8 O at 2.75–3.18 Å
K ×1 at 0.0000 0.0000 0.0000; neighbours 10 O at 2.77–3.18 Å
Al ×2 at 0.6230 0.3072 0.7748; neighbours 6 O at 1.86–1.92 Å
As ×2 at 0.1719 0.4677 0.8101; neighbours 4 O at 1.65–1.77 Å
As ×2 at 0.5131 0.7533 0.6645; neighbours 4 O at 1.65–1.75 Å
O ×2 at 0.9034 0.3085 0.7212; neighbours 1 As at 1.66 Å, 1 Al at 1.89 Å, 2 K at 2.75–3.16 Å
O ×2 at 0.3367 0.2904 0.8229; neighbours 1 As at 1.66 Å, 1 Al at 1.89 Å, 2 K at 2.99–3.18 Å
O ×2 at 0.2139 0.6516 0.9851; neighbours 1 As at 1.65 Å, 1 Al at 1.90 Å, 1 K at 2.80 Å
O ×2 at 0.2244 0.6261 0.6503; neighbours 2 As at 1.75 Å, 1 K at 3.18 Å
O ×2 at 0.4234 0.9958 0.2203; neighbours 1 As at 1.65 Å, 1 Al at 1.86 Å, 1 K at 2.77 Å
O ×2 at 0.4542 0.2474 0.5324; neighbours 1 As at 1.65 Å, 1 Al at 1.92 Å, 1 K at 2.82 Å
O ×2 at 0.3185 0.3825 0.2186; neighbours 1 As at 1.67 Å, 1 Al at 1.89 Å, 1 K at 2.81 Å
Volume 145.2 Å³ per formula unit, formation energy -2253 kJ/mol

LiAlAs2
Space group P1 (No. 1), 32 atoms in the conventional cell
Cell: a = 7.563 Å, b = 9.499 Å, c = 9.965 Å, α = 95.00 °, β = 111.07 °, γ = 104.83 °
Li ×1 at 0.2327 0.9389 0.7477; neighbours 4 As at 2.59–2.83 Å
Li ×1 at 0.6034 0.5431 0.7279; neighbours 5 As at 2.53–3.05 Å, 2 Li at 2.91–2.99 Å, 1 Al at 3.01 Å
Li ×1 at 0.9976 0.7424 0.9467; neighbours 6 As at 2.55–3.06 Å, 1 Al at 2.92 Å, 1 Li at 2.99 Å
Li ×1 at 0.3036 0.6674 0.5539; neighbours 4 As at 2.56–2.82 Å, 1 Li at 2.91 Å
Li ×1 at 0.7657 0.0544 0.2696; neighbours 5 As at 2.62–3.05 Å, 2 Li at 2.95–3.07 Å, 2 Al at 3.07–3.09 Å
Li ×1 at 0.5564 0.4862 0.2881; neighbours 5 As at 2.58–3.08 Å, 1 Li at 2.60 Å, 2 Al at 2.93 Å
Li ×1 at 0.8739 0.2265 0.0631; neighbours 5 As at 2.51–2.83 Å, 1 Li at 2.95 Å, 1 Al at 3.00 Å
Li ×1 at 0.6277 0.2721 0.4239; neighbours 4 As at 2.47–2.62 Å, 2 Li at 2.60–3.07 Å, 1 Al at 3.00 Å
Al ×1 at 0.6787 0.7979 0.4309; neighbours 4 As at 2.41–2.72 Å, 2 Li at 2.93–3.09 Å
Al ×1 at 0.5792 0.7841 0.0151; neighbours 4 As at 2.47–2.50 Å, 1 Li at 3.07 Å
Al ×1 at 0.0155 0.4165 0.7301; neighbours 4 As at 2.45–2.65 Å
Al ×1 at 0.8765 0.0349 0.7791; neighbours 6 As at 2.47–2.83 Å
Al ×1 at 0.3911 0.2165 0.6101; neighbours 4 As at 2.43–2.53 Å, 2 Li at 3.00 Å
Al ×1 at 0.4201 0.3484 0.9783; neighbours 4 As at 2.41–2.56 Å, 1 Li at 2.94 Å
Al ×1 at 0.9809 0.5354 0.2316; neighbours 5 As at 2.46–2.82 Å, 1 Li at 3.00 Å
Al ×1 at 0.1363 0.9042 0.2463; neighbours 4 As at 2.39–2.60 Å, 1 Li at 2.92 Å
As ×1 at 0.3867 0.4100 0.4651; neighbours 1 As at 2.42 Å, 1 Al at 2.43 Å, 4 Li at 2.53–2.82 Å
As ×1 at 0.5424 0.0326 0.9937; neighbours 1 As at 2.46 Å, 1 Al at 2.47 Å, 3 Li at 2.51–2.62 Å
As ×1 at 0.9385 0.5049 0.4980; neighbours 2 Al at 2.45–2.82 Å, 1 As at 2.52 Å, 3 Li at 2.60–2.84 Å
As ×1 at 0.0771 0.0527 0.0599; neighbours 2 Al at 2.41–2.63 Å, 1 As at 2.42 Å, 2 Li at 2.53–2.89 Å
As ×1 at 0.8165 0.7466 0.2455; neighbours 4 Al at 2.47–2.64 Å, 2 Li at 2.91–3.05 Å
As ×1 at 0.7460 0.2747 0.7932; neighbours 3 Al at 2.46–2.72 Å, 1 As at 2.47 Å, 2 Li at 2.64–3.05 Å
As ×1 at 0.1711 0.2156 0.7406; neighbours 4 Al at 2.41–2.61 Å, 1 Li at 2.79 Å
As ×1 at 0.2973 0.6956 0.2278; neighbours 3 Al at 2.50–2.72 Å, 1 As at 2.54 Å, 2 Li at 3.06–3.08 Å
As ×1 at 0.8549 0.7420 0.6729; neighbours 2 Al at 2.48–2.83 Å, 3 Li at 2.55–2.78 Å, 1 As at 2.59 Å
As ×1 at 0.6177 0.8151 0.7798; neighbours 2 Al at 2.47–2.50 Å, 3 Li at 2.56–3.05 Å, 1 As at 2.59 Å
As ×1 at 0.0260 0.3228 0.3538; neighbours 2 As at 2.42–2.52 Å, 1 Al at 2.48 Å, 2 Li at 2.64–2.67 Å
As ×1 at 0.4317 0.1744 0.1491; neighbours 2 As at 2.42–2.46 Å, 1 Al at 2.47 Å, 3 Li at 2.55–2.94 Å
As ×1 at 0.6799 0.0452 0.5129; neighbours 2 Al at 2.41–2.56 Å, 1 As at 2.46 Å, 2 Li at 2.47–2.73 Å
As ×1 at 0.2894 0.5712 0.9890; neighbours 3 Al at 2.49–2.65 Å, 1 As at 2.54 Å, 1 Li at 3.00 Å
As ×1 at 0.3397 0.9579 0.5034; neighbours 2 Al at 2.39–2.46 Å, 1 As at 2.46 Å, 2 Li at 2.81–2.83 Å
As ×1 at 0.7456 0.4701 0.9731; neighbours 2 Al at 2.46 Å, 1 As at 2.47 Å, 3 Li at 2.53–2.89 Å
Volume 79.1 Å³ per formula unit, formation energy -164 kJ/mol